Relaxed crystal structures (calculated, machine-learned potential, ±0.03 eV per atom)

MnCrP2O8
Space group P2_1/m (No. 11), 24 atoms in the conventional cell
Cell: a = 4.708 Å, b = 5.712 Å, c = 9.618 Å, β = 91.70 °
Mn ×2 at 0.4249 0.2500 0.7752
Cr ×2 at 0.0576 0.2500 0.2732
P ×2 at 0.1206 0.7500 0.4110
P ×2 at 0.6106 0.2500 0.0897
O ×2 at 0.8227 0.2500 0.4341
O ×2 at 0.7987 0.7500 0.3841
O ×2 at 0.2979 0.2500 0.1143
O ×2 at 0.3358 0.7500 0.0650
O ×4 at 0.2622 0.9611 0.3376
O ×4 at 0.7724 0.0443 0.1648
Volume 129.3 Å³ per formula unit, formation energy -28.74 eV per formula unit

---

Mn2CrP3O12
Space group C2/c (No. 15), 72 atoms in the conventional cell
Cell: a = 13.986 Å, b = 8.428 Å, c = 8.413 Å, β = 123.54 °
Mn ×8 at 0.8956 0.2541 0.8594
Cr ×4 at 0.2500 0.7500 0.0000
P ×8 at 0.1507 0.6011 0.5536
P ×4 at 0.0000 0.0388 0.2500
O ×8 at 0.9634 0.3562 0.4792
O ×8 at 0.1659 0.3470 0.9002
O ×8 at 0.2391 0.6671 0.7585
O ×8 at 0.0478 0.0640 0.6626
O ×8 at 0.1721 0.4162 0.5679
O ×8 at 0.9008 0.1479 0.1055
Volume 206.6 Å³ per formula unit, formation energy -41.70 eV per formula unit

---

MnCrP2O8
Space group P1 (No. 1), 36 atoms in the conventional cell
Cell: a = 8.147 Å, b = 8.212 Å, c = 8.367 Å, α = 61.35 °, β = 62.04 °, γ = 62.12 °
Mn ×1 at 0.3585 0.3550 0.3563
Mn ×1 at 0.1499 0.1399 0.1418
Mn ×1 at 0.6416 0.6484 0.6420
Cr ×1 at 0.9991 0.0022 0.9993
Cr ×1 at 0.8573 0.8570 0.8615
Cr ×1 at 0.4998 0.4995 0.5010
P ×1 at 0.7508 0.0464 0.4536
P ×1 at 0.0409 0.4594 0.7495
P ×1 at 0.4505 0.7497 0.0513
P ×1 at 0.5510 0.2521 0.9484
P ×1 at 0.9585 0.5398 0.2468
P ×1 at 0.2490 0.9513 0.5514
O ×1 at 0.8902 0.5119 0.6614
O ×1 at 0.4811 0.6840 0.8992
O ×1 at 0.6774 0.8928 0.4844
O ×1 at 0.9059 0.0681 0.2487
O ×1 at 0.8153 0.0025 0.6144
O ×1 at 0.5903 0.2530 0.4381
O ×1 at 0.0498 0.2507 0.8970
O ×1 at 0.2495 0.4463 0.6046
O ×1 at 0.3936 0.1792 0.9853
O ×1 at 0.4309 0.5916 0.2577
O ×1 at 0.7576 0.0928 0.9311
O ×1 at 0.0144 0.3837 0.1683
O ×1 at 0.9898 0.6081 0.8342
O ×1 at 0.2431 0.9115 0.0695
O ×1 at 0.5693 0.4080 0.7420
O ×1 at 0.6077 0.8201 0.0165
O ×1 at 0.7522 0.5506 0.3934
O ×1 at 0.9421 0.7489 0.0928
O ×1 at 0.4125 0.7463 0.5653
O ×1 at 0.1737 0.9830 0.4046
O ×1 at 0.0983 0.9314 0.7577
O ×1 at 0.3199 0.1123 0.5076
O ×1 at 0.5168 0.3210 0.0994
O ×1 at 0.1117 0.5017 0.3241
Volume 137.3 Å³ per formula unit, formation energy -28.12 eV per formula unit

---

Mn3CrSn2P6O24
Space group P1 (No. 1), 36 atoms in the conventional cell
Cell: a = 8.328 Å, b = 8.372 Å, c = 8.443 Å, α = 61.66 °, β = 62.23 °, γ = 62.35 °
Mn ×1 at 0.8417 0.8496 0.8438
Mn ×1 at 0.6539 0.6501 0.6600
Mn ×1 at 0.3554 0.3511 0.3481
Cr ×1 at 0.1436 0.1450 0.1474
Sn ×1 at 0.9982 0.9987 0.9964
Sn ×1 at 0.5014 0.5019 0.5011
P ×1 at 0.9572 0.5410 0.2503
P ×1 at 0.0600 0.4428 0.7531
P ×1 at 0.7479 0.0600 0.4390
P ×1 at 0.4369 0.7511 0.0610
P ×1 at 0.5489 0.2504 0.9529
P ×1 at 0.2499 0.9557 0.5427
O ×1 at 0.4619 0.6946 0.9068
O ×1 at 0.9128 0.4682 0.6830
O ×1 at 0.7522 0.0950 0.9368
O ×1 at 0.6835 0.9060 0.4706
O ×1 at 0.3933 0.1722 0.0086
O ×1 at 0.5636 0.3965 0.7466
O ×1 at 0.1032 0.9423 0.7465
O ×1 at 0.3996 0.7517 0.5581
O ×1 at 0.0210 0.5935 0.8234
O ×1 at 0.7522 0.5584 0.3980
O ×1 at 0.0824 0.2354 0.9087
O ×1 at 0.8128 0.0348 0.5885
O ×1 at 0.1676 0.0012 0.3960
O ×1 at 0.9462 0.7455 0.1004
O ×1 at 0.2655 0.4206 0.6058
O ×1 at 0.0007 0.3921 0.1730
O ×1 at 0.5907 0.2647 0.4155
O ×1 at 0.9027 0.0841 0.2349
O ×1 at 0.4137 0.5917 0.2647
O ×1 at 0.5886 0.8152 0.0360
O ×1 at 0.3324 0.1068 0.4930
O ×1 at 0.2312 0.9055 0.0880
O ×1 at 0.1074 0.4926 0.3323
O ×1 at 0.5197 0.3339 0.0893
Volume 435.5 Å³ per formula unit, formation energy -82.68 eV per formula unit

---

Mn3CrP6Te2O24
Space group P1 (No. 1), 36 atoms in the conventional cell
Cell: a = 7.798 Å, b = 8.048 Å, c = 9.225 Å, α = 94.00 °, β = 112.42 °, γ = 117.50 °
Mn ×1 at 0.5640 0.8792 0.4256
Mn ×1 at 0.3914 0.6301 0.0507
Mn ×1 at 0.7028 0.3335 0.0326
Cr ×1 at 0.3188 0.1707 0.4762
Te ×1 at 0.9616 0.0073 0.9380
Te ×1 at 0.0385 0.5247 0.5758
P ×1 at 0.2370 0.2756 0.7676
P ×1 at 0.4837 0.9497 0.7194
P ×1 at 0.8094 0.5472 0.7787
P ×1 at 0.1730 0.4021 0.2248
P ×1 at 0.4309 0.0570 0.1843
P ×1 at 0.8664 0.7745 0.3339
O ×1 at 0.6826 0.6434 0.1628
O ×1 at 0.1716 0.3054 0.0696
O ×1 at 0.0866 0.0774 0.7939
O ×1 at 0.5094 0.9210 0.1645
O ×1 at 0.1859 0.4314 0.8091
O ×1 at 0.1785 0.2386 0.5882
O ×1 at 0.6662 0.9829 0.6764
O ×1 at 0.3413 0.7113 0.6733
O ×1 at 0.0168 0.6534 0.7439
O ×1 at 0.2961 0.6207 0.2436
O ×1 at 0.2977 0.3609 0.3708
O ×1 at 0.4532 0.0846 0.3590
O ×1 at 0.3296 0.0004 0.6090
O ×1 at 0.7722 0.7150 0.8081
O ×1 at 0.6314 0.3818 0.6253
O ×1 at 0.9393 0.3279 0.1944
O ×1 at 0.5545 0.2530 0.1601
O ×1 at 0.1800 0.9485 0.0563
O ×1 at 0.7955 0.8252 0.4514
O ×1 at 0.9677 0.6457 0.4098
O ×1 at 0.5752 0.0380 0.8996
O ×1 at 0.0396 0.9510 0.3143
O ×1 at 0.8790 0.4833 0.9316
O ×1 at 0.4726 0.3476 0.8773
Volume 452.8 Å³ per formula unit, formation energy -78.67 eV per formula unit

---

MnCr3P6Te2O24
Space group P1 (No. 1), 36 atoms in the conventional cell
Cell: a = 8.388 Å, b = 8.421 Å, c = 8.695 Å, α = 61.70 °, β = 61.95 °, γ = 60.29 °
Mn ×1 at 0.1498 0.1738 0.5102
Cr ×1 at 0.8633 0.8515 0.4296
Cr ×1 at 0.6520 0.6491 0.0457
Cr ×1 at 0.3537 0.3536 0.9502
Te ×1 at 0.0212 0.0225 0.9346
Te ×1 at 0.4907 0.5150 0.4600
P ×1 at 0.2507 0.9462 0.2621
P ×1 at 0.9572 0.5495 0.2475
P ×1 at 0.5590 0.2387 0.2491
P ×1 at 0.4584 0.7454 0.7607
P ×1 at 0.0244 0.4651 0.7608
P ×1 at 0.7365 0.0426 0.7517
O ×1 at 0.7239 0.8692 0.9187
O ×1 at 0.4574 0.7354 0.9392
O ×1 at 0.1114 0.8897 0.2500
O ×1 at 0.8265 0.4857 0.9001
O ×1 at 0.4562 0.7637 0.2495
O ×1 at 0.2049 0.9481 0.4492
O ×1 at 0.8917 0.7567 0.2460
O ×1 at 0.8155 0.5378 0.1910
O ×1 at 0.5492 0.4389 0.2450
O ×1 at 0.6075 0.8134 0.5913
O ×1 at 0.2421 0.9057 0.7578
O ×1 at 0.0212 0.6026 0.5708
O ×1 at 0.9407 0.4123 0.4404
O ×1 at 0.7613 0.0993 0.2535
O ×1 at 0.4051 0.1941 0.4236
O ×1 at 0.4492 0.5689 0.7608
O ×1 at 0.1742 0.4616 0.8122
O ×1 at 0.0956 0.2462 0.7601
O ×1 at 0.8173 0.0075 0.5719
O ×1 at 0.5522 0.2201 0.7576
O ×1 at 0.1607 0.5026 0.1128
O ×1 at 0.8901 0.0981 0.7649
O ×1 at 0.5407 0.2732 0.0705
O ×1 at 0.2886 0.1165 0.1006
Volume 446.9 Å³ per formula unit, formation energy -77.86 eV per formula unit

---

MnCr2Ti3P6O24
Space group P1 (No. 1), 36 atoms in the conventional cell
Cell: a = 8.421 Å, b = 8.427 Å, c = 8.564 Å, α = 91.39 °, β = 118.62 °, γ = 119.13 °
Ti ×1 at 0.2898 0.8571 0.1454
Ti ×1 at 0.7050 0.6471 0.3525
Ti ×1 at 0.2961 0.3542 0.6494
Mn ×1 at 0.7096 0.1422 0.8557
Cr ×1 at 0.9963 0.0020 0.9982
Cr ×1 at 0.9936 0.5000 0.4985
P ×1 at 0.7982 0.5556 0.0416
P ×1 at 0.5139 0.2506 0.4581
P ×1 at 0.7965 0.0466 0.2586
P ×1 at 0.4822 0.7409 0.5336
P ×1 at 0.2135 0.4537 0.9614
P ×1 at 0.2042 0.9485 0.7517
O ×1 at 0.4480 0.5198 0.1131
O ×1 at 0.8120 0.8960 0.3488
O ×1 at 0.9700 0.7495 0.0458
O ×1 at 0.5689 0.6500 0.4681
O ×1 at 0.8301 0.4003 0.0218
O ×1 at 0.8302 0.5985 0.2334
O ×1 at 0.3281 0.0835 0.2693
O ×1 at 0.6726 0.4100 0.4173
O ×1 at 0.5688 0.0037 0.1887
O ×1 at 0.0074 0.7533 0.5891
O ×1 at 0.8299 0.0365 0.1016
O ×1 at 0.3638 0.8010 0.3705
O ×1 at 0.6469 0.2032 0.6111
O ×1 at 0.1761 0.9523 0.9174
O ×1 at 0.9705 0.2454 0.4161
O ×1 at 0.4075 0.9635 0.8054
O ×1 at 0.3040 0.5838 0.5563
O ×1 at 0.6732 0.9012 0.7165
O ×1 at 0.1793 0.4308 0.7678
O ×1 at 0.1905 0.6184 0.0005
O ×1 at 0.3938 0.3138 0.5076
O ×1 at 0.0573 0.2649 0.9662
O ×1 at 0.2001 0.1186 0.6882
O ×1 at 0.5720 0.5038 0.8746
Volume 438.9 Å³ per formula unit, formation energy -95.31 eV per formula unit

---

MnCrTi3P6O24
Space group P1 (No. 1), 35 atoms in the conventional cell
Cell: a = 8.477 Å, b = 8.478 Å, c = 8.481 Å, α = 119.94 °, β = 90.12 °, γ = 119.80 °
Ti ×1 at 0.1334 0.2659 0.8644
Ti ×1 at 0.3543 0.7086 0.6477
Ti ×1 at 0.8692 0.7352 0.1363
Mn ×1 at 0.4979 0.0017 0.5005
Cr ×1 at 0.6423 0.2862 0.3495
P ×1 at 0.7489 0.2170 0.9606
P ×1 at 0.9541 0.2120 0.4690
P ×1 at 0.5319 0.4874 0.7434
P ×1 at 0.4715 0.5099 0.2547
P ×1 at 0.0403 0.7867 0.5279
P ×1 at 0.2540 0.7860 0.0449
O ×1 at 0.9208 0.2036 0.9581
O ×1 at 0.7925 0.4299 0.9980
O ×1 at 0.7111 0.6638 0.9209
O ×1 at 0.8791 0.5642 0.4839
O ×1 at 0.5870 0.0254 0.7635
O ×1 at 0.7582 0.1803 0.4333
O ×1 at 0.9490 0.0351 0.2843
O ×1 at 0.2117 0.5743 0.0104
O ×1 at 0.4962 0.6110 0.6800
O ×1 at 0.3561 0.3487 0.7771
O ×1 at 0.3213 0.8095 0.8850
O ×1 at 0.5676 0.3256 0.5828
O ×1 at 0.4365 0.6727 0.4141
O ×1 at 0.6775 0.1860 0.1175
O ×1 at 0.6464 0.6476 0.2206
O ×1 at 0.5006 0.3784 0.3147
O ×1 at 0.0471 0.9671 0.7136
O ×1 at 0.2386 0.8233 0.5640
O ×1 at 0.4151 0.9799 0.2418
O ×1 at 0.1179 0.4369 0.5134
O ×1 at 0.9815 0.2022 0.6389
O ×1 at 0.0181 0.8066 0.3629
O ×1 at 0.2915 0.3334 0.0772
O ×1 at 0.0811 0.7979 0.0452
Volume 432.3 Å³ per formula unit, formation energy -93.16 eV per formula unit